## Mixtures of solids and their lowest-energy products at 0 K (computed)

3 GeSe2 + 4 Nd → 3 Ge + 2 Nd2Se3   -19.14 ± 0.5 eV
3 Mn3N2 + Mg3N2 → Mn2N + Mn4N + 3 MgMnN2   -0.26 ± 0.7 eV
ZrTe2 + PtTe2: no products of lower energy found
Ce2O3 + Ta: no products of lower energy found
2 TaBr5 + 5 Mn → 2 Ta + 5 MnBr2   -7.83 ± 0.3 eV
7 Tl2Te3 + 14 Al → 12 Tl + 2 Al7Te10 + Tl2Te   -14.05 ± 1.5 eV